AgMgNbO3 polymorphs (computed, from a machine-learned potential, ±0.9 kcal/mol)

1) Amm2, 67.4 Å³ per formula unit, energy above the lowest 4.0 kcal/mol
   Mg: 6 O at 2.06–2.15 Å
   Nb: 5 O at 1.95–2.18 Å
   Ag: 7 O at 2.35–2.59 Å
   O: 2 Mg at 2.06 Å, 2 Nb at 2.12 Å, 2 Ag at 2.57 Å
   O: 1 Nb at 1.95 Å, 2 Mg at 2.15 Å, 4 Ag at 2.59 Å
   O: 2 Mg at 2.08 Å, 2 Nb at 2.18 Å, 1 Ag at 2.35 Å
2) Cm, 75.5 Å³ per formula unit, energy above the lowest 0.0 kcal/mol
   Mg: 5 O at 1.96–2.15 Å
   Nb: 5 O at 1.86–2.18 Å, 2 Ag at 2.83 Å
   Ag: 2 O at 2.35 Å, 2 Nb at 2.83 Å
   O: 2 Mg at 1.98 Å, 2 Nb at 2.17 Å
   O: 2 Mg at 2.07–2.15 Å, 2 Nb at 2.07 Å
   O: 1 Nb at 1.86 Å, 1 Mg at 1.96 Å, 2 Ag at 2.35 Å

AgMgNiO2 polymorphs (±0.8 kcal/mol)

1) R3m, 62.9 Å³ per formula unit, relative energy 21.8 kcal/mol; a = 3.046 Å, c = 23.492 Å
   Mg (0.000, 0.000, 0.253): 3 O at 1.94 Å
   Ni (0.333, 0.667, 0.151): 6 O at 1.94–2.35 Å
   Ag (0.000, 0.000, 0.024): 1 O at 2.17 Å
   O (0.667, 0.333, 0.218): 3 Mg at 1.94 Å, 3 Ni at 2.35 Å
   O (0.000, 0.000, 0.117): 3 Ni at 1.94 Å, 1 Ag at 2.17 Å
2) Cm, 61.7 Å³ per formula unit, relative energy 0.0 kcal/mol; a = 4.038 Å, b = 4.038 Å, c = 7.825 Å, β = 104.7 °
   Mg (0.641, 0.000, 0.305): 5 O at 2.02–2.10 Å
   Ni (0.278, 0.000, 0.584): 5 O at 2.02–2.10 Å
   Ag (0.454, 0.500, 0.918): 1 O at 2.54 Å
   O (0.142, 0.000, 0.308): 4 Mg at 2.02 Å, 1 Ni at 2.10 Å
   O (0.777, 0.000, 0.582): 4 Ni at 2.02 Å, 1 Mg at 2.10 Å, 1 Ag at 2.54 Å

AgMgPdO2 polymorphs

A) Pmm2, 65.9 Å³ per formula unit, energy above the lowest 18.6 kcal/mol
   Mg: 4 O at 2.09 Å
   Ag: 2 O at 2.32 Å
   Pd: 4 O at 1.94–2.28 Å
   O: 4 Mg at 2.09 Å, 2 Pd at 2.28 Å
   O: 2 Pd at 1.94 Å, 2 Ag at 2.32 Å
B) Pmmm, 87.2 Å³ per formula unit, energy above the lowest 22.0 kcal/mol
   Mg: 4 O at 1.98 Å
   Ag: 2 Ag at 2.84 Å
   Pd: 4 O at 2.02 Å
   O: 2 Mg at 1.98 Å, 2 Pd at 2.02 Å
C) P-1, 81.3 Å³ per formula unit, energy above the lowest 0.0 kcal/mol
   Mg: 4 O at 1.97 Å
   Ag: 2 O at 2.09 Å
   Pd: 2 O at 2.01 Å
   O: 2 Mg at 1.97 Å, 1 Pd at 2.01 Å, 1 Ag at 2.09 Å

AgMnO4 polymorphs (±4 kJ/mol)

a) P2/c, 81.4 Å³ per formula unit, relative energy 145.9 kJ/mol
   Mn: 4 O at 1.64–1.81 Å
   Mn: 4 O at 1.60–1.82 Å
   Ag: 7 O at 2.27–2.70 Å
   O: 1 O at 1.45 Å, 1 Mn at 1.82 Å, 2 Ag at 2.51–2.67 Å
   O: 1 Mn at 1.64 Å, 2 Ag at 2.27–2.30 Å
   O: 1 O at 1.45 Å, 1 Mn at 1.81 Å, 1 Ag at 2.70 Å
   O: 1 Mn at 1.60 Å, 2 Ag at 2.52 Å

b) P2_1/c, 81.1 Å³ per formula unit, relative energy 0.0 kJ/mol
   Mn: 4 O at 1.61–1.63 Å
   Ag: 7 O at 2.29–2.62 Å
   O: 1 Mn at 1.63 Å, 2 Ag at 2.29–2.45 Å
   O: 1 Mn at 1.62 Å, 2 Ag at 2.39–2.62 Å
   O: 1 Mn at 1.61 Å, 1 Ag at 2.36 Å
   O: 1 Mn at 1.63 Å, 2 Ag at 2.29–2.55 Å

c) Imma, 79.7 Å³ per formula unit, relative energy 8.7 kJ/mol
   Mn: 4 O at 1.62 Å
   Ag: 6 O at 2.24–2.43 Å
   O: 1 Mn at 1.62 Å, 1 Ag at 2.24 Å
   O: 1 Mn at 1.63 Å, 2 Ag at 2.43 Å